# Crystal structures of Y2Co17 (computed, ±7 meV/atom)

A) R-3m, 239.9 Å³ per formula unit, relative energy 0 meV/atom
   Y: 19 Co at 2.97–3.21 Å, 1 Y at 3.79 Å
   Co: 10 Co at 2.37–2.54 Å, 2 Y at 3.21 Å
   Co: 10 Co at 2.37–2.66 Å, 2 Y at 2.97 Å
   Co: 9 Co at 2.39–2.58 Å, 3 Y at 2.97–3.17 Å
   Co: 13 Co at 2.33–2.66 Å, 1 Y at 2.99 Å

B) P6_3/mmc, 239.8 Å³ per formula unit, relative energy 2 meV/atom
   Y: 20 Co at 2.88–3.13 Å
   Y: 18 Co at 2.94–3.23 Å, 2 Y at 4.04 Å
   Co: 10 Co at 2.34–2.66 Å, 2 Y at 2.94–2.99 Å
   Co: 10 Co at 2.38–2.54 Å, 2 Y at 3.13 Å
   Co: 13 Co at 2.31–2.66 Å, 1 Y at 2.88 Å
   Co: 9 Co at 2.40–2.61 Å, 3 Y at 3.02–3.23 Å

# Relaxed crystal structure (±0.03 eV/atom)

Sr2MgYCrO6
Space group Immm (No. 71), 22 atoms in the conventional cell
Cell: a = 5.741 Å, b = 5.783 Å, c = 9.030 Å
Sr ×4; neighbours 8 O at 2.68–2.95 Å
Y ×2; neighbours 6 O at 2.14–2.36 Å
Mg ×2; neighbours 4 O at 1.99 Å
Cr ×2; neighbours 6 O at 1.94–2.15 Å
O ×8; neighbours 1 Cr at 1.94 Å, 1 Mg at 1.99 Å, 1 Y at 2.14 Å, 2 Sr at 2.68 Å
O ×4; neighbours 1 Cr at 2.15 Å, 1 Y at 2.36 Å, 4 Sr at 2.93–2.95 Å
Volume 149.9 Å³ per formula unit, formation energy -2.776 eV/atom